# Relaxed crystal structures (computed, ±3 kJ/mol per atom)

### Fe5O2F8
Space group P1 (No. 1), 30 atoms in the conventional cell
Cell: a = 4.683 Å, b = 5.662 Å, c = 13.244 Å, α = 79.05 °, β = 89.25 °, γ = 89.32 °
Fe ×1 at 0.4763 0.4973 0.9884; neighbours 1 O at 1.82 Å, 5 F at 1.95–2.15 Å
Fe ×1 at 0.5201 0.2975 0.5987; neighbours 1 O at 1.96 Å, 5 F at 2.07–2.11 Å
Fe ×1 at 0.4853 0.8878 0.8039; neighbours 5 F at 2.01–2.16 Å, 1 O at 2.02 Å
Fe ×1 at 0.5150 0.6907 0.3955; neighbours 1 O at 1.93 Å, 5 F at 2.06–2.11 Å
Fe ×1 at 0.5159 0.0935 0.1976; neighbours 1 O at 1.92 Å, 5 F at 2.05–2.12 Å
Fe ×1 at 0.9908 0.8302 0.5931; neighbours 1 O at 1.86 Å, 5 F at 1.96–2.08 Å
Fe ×1 at 0.9656 0.6155 0.2052; neighbours 2 O at 1.84–1.89 Å, 4 F at 2.00–2.21 Å
Fe ×1 at 0.0156 0.4079 0.8013; neighbours 1 O at 1.92 Å, 5 F at 2.05–2.17 Å
Fe ×1 at 0.9741 0.2233 0.4024; neighbours 2 O at 1.86–1.91 Å, 4 F at 1.97–2.20 Å
Fe ×1 at 0.9849 0.9906 0.0113; neighbours 1 O at 1.93 Å, 5 F at 2.06–2.17 Å
O ×1 at 0.8056 0.9047 0.1450; neighbours 3 Fe at 1.84–1.93 Å
O ×1 at 0.8060 0.5098 0.3373; neighbours 3 Fe at 1.86–1.93 Å
O ×1 at 0.8161 0.1202 0.5367; neighbours 3 Fe at 1.86–1.96 Å
O ×1 at 0.2996 0.5721 0.8650; neighbours 3 Fe at 1.82–2.02 Å
F ×1 at 0.8053 0.7371 0.7298; neighbours 3 Fe at 1.98–2.16 Å
F ×1 at 0.7894 0.3114 0.9423; neighbours 3 Fe at 1.95–2.12 Å
F ×1 at 0.6996 0.7951 0.9443; neighbours 3 Fe at 1.98–2.10 Å
F ×1 at 0.7112 0.6296 0.5404; neighbours 3 Fe at 1.96–2.11 Å
F ×1 at 0.7100 0.0201 0.3426; neighbours 3 Fe at 1.97–2.10 Å
F ×1 at 0.7090 0.4240 0.1300; neighbours 3 Fe at 2.02–2.15 Å
F ×1 at 0.6998 0.2224 0.7449; neighbours 3 Fe at 2.05–2.16 Å
F ×1 at 0.2946 0.9826 0.6600; neighbours 3 Fe at 1.98–2.10 Å
F ×1 at 0.2920 0.7749 0.2604; neighbours 3 Fe at 2.00–2.12 Å
F ×1 at 0.3077 0.1933 0.0567; neighbours 3 Fe at 1.96–2.09 Å
F ×1 at 0.3008 0.3747 0.4583; neighbours 3 Fe at 1.98–2.11 Å
F ×1 at 0.1858 0.0673 0.8695; neighbours 3 Fe at 2.01–2.12 Å
F ×1 at 0.2147 0.6597 0.0711; neighbours 3 Fe at 1.97–2.17 Å
F ×1 at 0.2069 0.8839 0.4582; neighbours 3 Fe at 2.02–2.20 Å
F ×1 at 0.2006 0.5064 0.6486; neighbours 3 Fe at 2.07–2.17 Å
F ×1 at 0.2016 0.2764 0.2614; neighbours 3 Fe at 2.05–2.21 Å
Volume 172.4 Å³ per formula unit, formation energy -3307 kJ/mol

### Li2Ba6Ti7Ta9O42
Space group Cm (No. 8), 132 atoms in the conventional cell
Cell: a = 9.140 Å, b = 15.764 Å, c = 11.719 Å, β = 90.14 °
Ba ×2 at 0.4030 0.0000 0.2491; neighbours 13 O at 2.74–3.61 Å
Ba ×2 at 0.5918 0.0000 0.7487; neighbours 13 O at 2.76–3.52 Å
Ba ×4 at 0.2995 0.2977 0.2456; neighbours 13 O at 2.76–3.59 Å
Ba ×4 at 0.2047 0.1991 0.7480; neighbours 12 O at 2.74–3.21 Å
Li ×2 at 0.0014 0.0000 0.2121; neighbours 6 O at 1.89–2.39 Å
Li ×2 at 0.0053 0.0000 0.7278; neighbours 3 O at 1.84 Å
Ta ×2 at 0.7509 0.0000 0.4101; neighbours 6 O at 1.92–2.07 Å
Ta ×4 at 0.4988 0.8353 0.0008; neighbours 6 O at 1.92–2.02 Å
Ta ×4 at 0.5007 0.8321 0.5109; neighbours 6 O at 1.90–2.07 Å
Ta ×4 at 0.3779 0.3766 0.9101; neighbours 6 O at 1.88–2.12 Å
Ta ×4 at 0.1245 0.8766 0.4085; neighbours 6 O at 1.91–2.08 Å
Ti ×2 at 0.2456 0.0000 0.9159; neighbours 6 O at 1.97–2.11 Å
Ti ×2 at 0.2497 0.0000 0.5979; neighbours 6 O at 1.81–2.09 Å
Ti ×2 at 0.7447 0.0000 0.0932; neighbours 6 O at 1.86–2.10 Å
Ti ×4 at 0.8760 0.8761 0.5881; neighbours 6 O at 1.94–2.10 Å
Ti ×4 at 0.1322 0.8751 0.0881; neighbours 6 O at 1.87–2.16 Å
O ×2 at 0.1887 0.0000 0.0818; neighbours 3 Ti at 2.01–2.04 Å, 1 Li at 2.30 Å, 1 Ba at 2.77 Å
O ×2 at 0.2034 0.0000 0.4235; neighbours 2 Ta at 2.08 Å, 1 Ti at 2.09 Å, 1 Ba at 2.74 Å
O ×2 at 0.2062 0.0000 0.7486; neighbours 2 Ti at 1.81–1.99 Å, 1 Li at 1.85 Å, 3 Ba at 3.14–3.52 Å
O ×4 at 0.4032 0.9154 0.9025; neighbours 1 Ta at 1.92 Å, 1 Ti at 1.97 Å, 2 Ba at 2.83–3.13 Å
O ×4 at 0.3974 0.9167 0.6012; neighbours 1 Ti at 1.88 Å, 1 Ta at 1.95 Å, 2 Ba at 2.80–3.07 Å
O ×2 at 0.7977 0.0000 0.2478; neighbours 1 Ti at 1.87 Å, 1 Li at 1.91 Å, 1 Ta at 1.95 Å, 3 Ba at 3.19–3.61 Å
O ×2 at 0.7985 0.0000 0.5745; neighbours 1 Ta at 1.97 Å, 2 Ti at 2.08 Å, 1 Ba at 2.79 Å
O ×2 at 0.7884 0.0000 0.9274; neighbours 1 Ti at 1.98 Å, 2 Ta at 2.12 Å, 1 Ba at 2.76 Å
O ×4 at 0.3285 0.8439 0.1047; neighbours 1 Ti at 1.87 Å, 1 Ta at 1.98 Å, 2 Ba at 2.79–3.06 Å
O ×4 at 0.3253 0.8428 0.3993; neighbours 2 Ta at 1.91–2.07 Å, 2 Ba at 2.86–3.12 Å
O ×4 at 0.6036 0.9149 0.1032; neighbours 1 Ti at 1.86 Å, 1 Ta at 1.98 Å, 2 Ba at 2.85–3.06 Å
O ×4 at 0.6013 0.9149 0.3998; neighbours 2 Ta at 1.92–2.06 Å, 2 Ba at 2.86–3.16 Å
O ×4 at 0.6688 0.8411 0.6051; neighbours 1 Ta at 1.90 Å, 1 Ti at 1.98 Å, 2 Ba at 2.81–3.10 Å
O ×4 at 0.6756 0.8405 0.9018; neighbours 2 Ta at 1.94–1.99 Å, 2 Ba at 2.88–3.18 Å
O ×4 at 0.4219 0.7435 0.6039; neighbours 1 Ta at 1.91 Å, 1 Ti at 1.94 Å, 2 Ba at 2.76–3.16 Å
O ×4 at 0.4246 0.7424 0.8996; neighbours 2 Ta at 1.93–2.00 Å, 2 Ba at 2.83–3.19 Å
O ×4 at 0.9010 0.9034 0.0758; neighbours 1 Ta at 2.00 Å, 2 Ti at 2.10–2.16 Å, 1 Li at 2.39 Å, 1 Ba at 2.76 Å
O ×4 at 0.9011 0.9015 0.4177; neighbours 1 Ti at 2.05 Å, 2 Ta at 2.07 Å, 1 Ba at 2.76 Å
O ×4 at 0.9001 0.9027 0.7550; neighbours 1 Li at 1.84 Å, 1 Ta at 1.88 Å, 1 Ti at 2.01 Å, 2 Ba at 3.21 Å
O ×4 at 0.5724 0.7392 0.0990; neighbours 1 Ti at 1.89 Å, 1 Ta at 2.02 Å, 2 Ba at 2.84–3.09 Å
O ×4 at 0.5709 0.7415 0.4014; neighbours 2 Ta at 1.93–2.03 Å, 2 Ba at 2.92–3.14 Å
O ×4 at 0.1006 0.9020 0.5750; neighbours 1 Ta at 2.00 Å, 2 Ti at 2.08–2.10 Å, 1 Ba at 2.75 Å
O ×4 at 0.6015 0.3958 0.9264; neighbours 2 Ti at 1.94–2.11 Å, 1 Ta at 2.07 Å, 1 Ba at 2.74 Å
O ×4 at 0.6009 0.3984 0.2490; neighbours 1 Li at 1.89 Å, 1 Ta at 1.91 Å, 1 Ti at 1.94 Å, 3 Ba at 3.18–3.59 Å
Volume 844.3 Å³ per formula unit, formation energy -20715 kJ/mol

# Relaxed crystal structure (±1.5 kcal/mol per atom)

Th2Zn17
Space group P6_3/mmc (No. 194), 38 atoms in the conventional cell
Cell: a = 9.002 Å, c = 8.800 Å
Th ×2 at 0.0000 0.0000 0.7500; neighbours 18 Zn at 3.17–3.47 Å, 2 Th at 4.40 Å
Th ×2 at 0.3333 0.6667 0.2500; neighbours 20 Zn at 3.11–3.40 Å
Zn ×4 at 0.3333 0.6667 0.8965; neighbours 13 Zn at 2.58–2.94 Å, 1 Th at 3.11 Å
Zn ×6 at 0.5000 0.5000 0.0000; neighbours 10 Zn at 2.60–2.75 Å, 2 Th at 3.40 Å
Zn ×12 at 0.3298 0.3718 0.7500; neighbours 10 Zn at 2.59–2.94 Å, 2 Th at 3.17–3.22 Å
Zn ×12 at 0.1623 0.8377 0.0201; neighbours 9 Zn at 2.55–2.88 Å, 3 Th at 3.24–3.47 Å
Volume 308.8 Å³ per formula unit, formation energy −108 kcal/mol